Mixtures of solids and their lowest-energy products at 0 K (calculated)

CaO + Sn: no products of lower energy found
HF + PrF3: no products of lower energy found
PmI3 + PbI2: no products of lower energy found
ErI3 + AlI3: no products of lower energy found
IrI3 + Dy -> Ir + DyI3   -123 ± 2 kcal/mol
CdBr2 + Os: no products of lower energy found

---

Relaxed crystal structures (±0.05 eV per atom)

Ca2ScPt7P3
Space group I-4m2 (No. 119), 26 atoms in the conventional cell
Cell: a = 4.025 Å, c = 26.859 Å
Ca ×4 at 0.0000 0.0000 0.1667; neighbours 6 P at 3.01–3.07 Å, 9 Pt at 3.05–3.36 Å, 4 Ca at 4.02 Å
Sc ×2 at 0.5000 0.5000 0.5000; neighbours 12 Pt at 2.81–2.85 Å, 4 Sc at 4.02 Å
P ×4 at 0.0000 0.0000 0.3766; neighbours 5 Pt at 2.27–2.42 Å, 4 Ca at 3.07 Å
P ×2 at 0.0000 0.5000 0.2500; neighbours 4 Pt at 2.31 Å, 4 Ca at 3.01 Å
Pt ×4 at 0.0000 0.5000 0.4268; neighbours 2 P at 2.42 Å, 6 Pt at 2.81–2.85 Å, 2 Sc at 2.81 Å, 2 Ca at 3.22 Å
Pt ×4 at 0.5000 0.0000 0.4256; neighbours 2 P at 2.40 Å, 6 Pt at 2.84 Å, 2 Sc at 2.84 Å, 2 Ca at 3.19 Å
Pt ×4 at 0.0000 0.0000 0.2920; neighbours 3 P at 2.27–2.31 Å, 5 Ca at 3.05–3.36 Å
Pt ×2 at 0.0000 0.0000 0.5000; neighbours 8 Pt at 2.81–2.84 Å, 4 Sc at 2.85 Å
Volume 217.5 Å³ per formula unit, formation energy -13.15 eV per formula unit

CaRh2P2
Space group I4/mmm (No. 139), 10 atoms in the conventional cell
Cell: a = 3.999 Å, c = 9.641 Å
Ca ×2 at 0.0000 0.0000 0.0000; neighbours 8 P at 3.04 Å, 8 Rh at 3.13 Å, 4 Ca at 4.00 Å
P ×4 at 0.0000 0.0000 0.6154; neighbours 1 P at 2.23 Å, 4 Rh at 2.38 Å, 4 Ca at 3.04 Å
Rh ×4 at 0.5000 0.0000 0.7500; neighbours 4 P at 2.38 Å, 4 Rh at 2.83 Å, 4 Ca at 3.13 Å
Volume 77.1 Å³ per formula unit, formation energy -4.85 eV per formula unit

Ca6Rh30P19
Space group P-3 (No. 147), 55 atoms in the conventional cell
Cell: a = 15.491 Å, c = 3.764 Å
Ca ×6 at 0.0963 0.7028 0.7501; neighbours 6 P at 2.94–2.97 Å, 12 Rh at 3.03–3.49 Å, 2 Ca at 3.76 Å
P ×6 at 0.2570 0.1167 0.7471; neighbours 7 Rh at 2.32–2.50 Å, 2 Ca at 2.96 Å
P ×6 at 0.3712 0.9390 0.7491; neighbours 7 Rh at 2.32–2.48 Å, 2 Ca at 2.96 Å
P ×6 at 0.7692 0.3178 0.7508; neighbours 6 Rh at 2.32–2.52 Å, 2 Ca at 2.94 Å
P ×1 at 0.0000 0.0000 0.0000; neighbours 6 Rh at 2.34 Å
Rh ×6 at 0.2292 0.9531 0.7475; neighbours 4 P at 2.32–2.50 Å, 5 Rh at 2.72–2.79 Å, 3 Ca at 3.04–3.36 Å
Rh ×6 at 0.2233 0.5722 0.7487; neighbours 5 P at 2.36–2.52 Å, 6 Rh at 2.77–2.83 Å, 2 Ca at 3.46–3.49 Å
Rh ×6 at 0.0232 0.8744 0.7511; neighbours 4 P at 2.32–2.46 Å, 7 Rh at 2.76–2.86 Å, 1 Ca at 3.37 Å
Rh ×6 at 0.4158 0.2601 0.7521; neighbours 4 P at 2.32–2.48 Å, 5 Rh at 2.72–2.83 Å, 3 Ca at 3.03–3.38 Å
Rh ×6 at 0.9260 0.4618 0.7503; neighbours 4 P at 2.34–2.44 Å, 5 Rh at 2.74–2.82 Å, 3 Ca at 3.05–3.32 Å
Volume 782.3 Å³ per formula unit, formation energy -49.10 eV per formula unit